Crystal structures of Na3NiN2 (calculated, from a machine-learned potential, ±0.9 kcal/mol)

1) Ia-3, 76.2 Å³ per formula unit, energy above the lowest 34.6 kcal/mol; a = 10.682 Å
   Na (0.098, 0.157, 0.362): 4 N at 2.28–2.74 Å
   Ni (0.605, 0.605, 0.605): 4 N at 1.94–2.11 Å
   N (0.500, 0.500, 0.500): 2 Ni at 1.94 Å, 6 Na at 2.47 Å
   N (0.750, 0.688, 0.500): 2 Ni at 2.11 Å, 6 Na at 2.28–2.74 Å

2) I4_1/amd, 98.1 Å³ per formula unit, energy above the lowest 0.0 kcal/mol; a = 7.956 Å, c = 12.392 Å; origin choice 2
   Na (0.000, 0.750, 0.241): 2 N at 2.31 Å
   Na (0.289, 0.461, 0.125): 4 N at 2.54–2.62 Å
   Ni (0.500, 0.250, 0.967): 2 N at 1.70 Å
   N (0.713, 0.250, 0.962): 1 Ni at 1.70 Å, 5 Na at 2.31–2.62 Å